Lowest-energy products of mixtures of solids, 0 K (computed)

Rb2Se + Li2Se -> 2 RbLiSe   -7 ± 4 kcal/mol
HBr + CuBr2: no products of lower energy found
WF6 + ErF3: no products of lower energy found
Gd2S3 + ZnS: no products of lower energy found
3 Rb2O + In2O3 -> 2 Rb3InO3   -61 ± 5 kcal/mol
In2O3 + TcO2: no products of lower energy found
CeO2 + Re2O7: no products of lower energy found
NiF2 + DyF3: no products of lower energy found
Eu2O3 + Lu2O3: no products of lower energy found
DyBr3 + 3 Rb -> Dy + 3 RbBr   -91 ± 3 kcal/mol

* * *

Reaction energies between solids at 0 K

Rb2Se + Cs2Te → Rb2Te + Cs2Se
Formation energies (eV): Rb2Se −3.748; Cs2Te −3.675; Rb2Te −3.519; Cs2Se −3.876.
ΔE = 1×(−3.519) + 1×(−3.876) − 1×(−3.748) − 1×(−3.675) ≈ 0.03 ± 0.18 eV

3 BaI2 + Al2O3 → 3 BaO + 2 AlI3
Formation energies (eV): BaI2 −6.325; Al2O3 −17.463; BaO −5.729; AlI3 −3.139.
ΔE = 3×(−5.729) + 2×(−3.139) − 3×(−6.325) − 1×(−17.463) ≈ 12.97 ± 0.2 eV

* * *

Rb2Se + CaTe = Rb2Te + CaSe   -0.61 ± 0.15 eV
2 BeI2 + HfS2 = 2 BeS + HfI4   -0.79 ± 0.2 eV
Na2Te + Ag2Se = Na2Se + Ag2Te   -0.39 ± 0.18 eV
BeCl2 + CaI2 = BeI2 + CaCl2   0.28 ± 0.04 eV
2 AlI3 + Y2O3 = Al2O3 + 2 YI3   -4.33 ± 0.2 eV
3 BeF2 + Al2O3 = 3 BeO + 2 AlF3   -0.75 ± 0.2 eV
3 Li2O + Ca3N2 = 2 Li3N + 3 CaO   -0.33 ± 0.5 eV
Zn3N2 + Lu2Se3 = 3 ZnSe + 2 LuN   -2.72 ± 0.3 eV